Mixtures of solids and their lowest-energy products at 0 K (calculated, from a machine-learned potential)

3 EuF3 + Er -> ErF3 + 3 EuF2   -497 ± 20 kJ/mol
UTe3 + 3 Eu -> U + 3 EuTe   -832 ± 30 kJ/mol
4 MoCl4 + Os -> 4 MoCl3 + OsCl4   -51 ± 40 kJ/mol
PdTe + MgTe: no products of lower energy found
ThBr4 + Rh: no products of lower energy found
RuF4 + 4 Li -> Ru + 4 LiF   -1685 ± 17 kJ/mol
ThS2 + Sm2S3: no products of lower energy found
NdBr3 + TlBr: no products of lower energy found

* * *

EuF2 + KF: no products of lower energy found
PtCl2 + ZrCl4: no products of lower energy found

* * *

EuF2 + SrF2: no products of lower energy found
3 EuO + 2 Ce → 3 Eu + Ce2O3   -0.22 ± 0.16 eV
Ac2S3 + Yb2S3: no products of lower energy found
RuSe2 + CaSe: no products of lower energy found
SbF3 + CeF3: no products of lower energy found
Lu2O3 + Ag: no products of lower energy found